Relaxed crystal structures (calculated, ±0.03 eV/atom)

Na6Ga6Ta2Si5S7O48
Space group P1 (No. 1), 222 atoms in the conventional cell
Cell: a = 8.756 Å, b = 14.631 Å, c = 21.931 Å, α = 90.45 °, β = 90.84 °, γ = 90.23 °
Na: neighbours 5 to 8 O at 2.19–3.02 Å
Ta: neighbours 6 O at 1.81–2.20 Å
Ga: neighbours 4 to 6 O at 1.75–2.28 Å
Si: neighbours 4 O at 1.56–1.69 Å
S: neighbours 4 O at 1.42–1.54 Å
O: neighbours 0 to 1 Si at 1.56–1.69 Å, 0 to 1 Ga at 1.75–2.28 Å, 0 to 3 Na at 2.19–3.02 Å, 0 to 1 S at 1.42–1.54 Å, 0 to 1 Ta at 1.81–2.20 Å
Volume 936.3 Å³ per formula unit, formation energy -2.228 eV/atom

Na14Ga4Ti4Si9S3O48
Space group P1 (No. 1), 246 atoms in the conventional cell
Cell: a = 8.807 Å, b = 15.277 Å, c = 21.396 Å, α = 89.49 °, β = 89.97 °, γ = 89.99 °
Na: neighbours 6 to 8 O at 2.30–3.04 Å
Ti: neighbours 6 O at 1.77–2.26 Å
Ga: neighbours 5 to 6 O at 1.81–2.35 Å
Si: neighbours 4 O at 1.59–1.67 Å
S: neighbours 4 O at 1.44–1.51 Å
O: neighbours 0 to 1 Si at 1.59–1.67 Å, 0 to 1 Ga at 1.81–2.35 Å, 0 to 3 Na at 2.30–3.04 Å, 0 to 1 S at 1.44–1.51 Å, 0 to 1 Ti at 1.77–2.26 Å
Volume 959.6 Å³ per formula unit, formation energy -2.599 eV/atom

Na6Ga4Ti4Si5S7O48
Space group P1 (No. 1), 222 atoms in the conventional cell
Cell: a = 8.538 Å, b = 14.815 Å, c = 21.775 Å, α = 89.40 °, β = 89.96 °, γ = 89.83 °
Na: neighbours 5 to 9 O at 2.20–3.04 Å
Ti: neighbours 6 O at 1.76–2.30 Å
Ga: neighbours 5 to 6 O at 1.77–2.26 Å
Si: neighbours 4 O at 1.57–1.68 Å
S: neighbours 4 O at 1.43–1.51 Å
O: neighbours 0 to 1 S at 1.43–1.51 Å, 0 to 1 Ga at 1.77–2.26 Å, 0 to 2 Na at 2.20–3.04 Å, 0 to 1 Ti at 1.76–2.30 Å, 0 to 1 Si at 1.57–1.68 Å
Volume 918.1 Å³ per formula unit, formation energy -2.325 eV/atom